Relaxed crystal structures (computed, from a machine-learned potential, ±0.9 kcal/mol per atom)

CoSI
Space group R3m (No. 160), 9 atoms in the conventional cell
Cell: a = 3.515 Å, c = 17.379 Å
Co ×3 at 0.0000 0.0000 0.9845
S ×3 at 0.3333 0.6667 0.9217
I ×3 at 0.0000 0.0000 0.7438
Volume 62.0 Å³ per formula unit, formation energy -13 kcal/mol

---

Li3BS3
Space group Pnma (No. 62), 28 atoms in the conventional cell
Cell: a = 8.066 Å, b = 10.017 Å, c = 6.100 Å
Li ×8 at 0.1710 0.9916 0.6019
Li ×4 at 0.4937 0.7500 0.5520
B ×4 at 0.3822 0.2500 0.8808
S ×8 at 0.4240 0.0931 0.7385
S ×4 at 0.7021 0.7500 0.8409
Volume 123.2 Å³ per formula unit, formation energy -195 kcal/mol

---

Rb4MgCr4U4O24
Space group P1 (No. 1), 37 atoms in the conventional cell
Cell: a = 7.052 Å, b = 8.238 Å, c = 10.282 Å, α = 91.16 °, β = 104.29 °, γ = 90.42 °
Rb ×1 at 0.0398 0.7574 0.3763
Rb ×1 at 0.9639 0.2461 0.1323
Rb ×1 at 0.0024 0.7380 0.7987
Rb ×1 at 0.9651 0.2323 0.6570
Mg ×1 at 0.1620 0.6269 0.0865
U ×1 at 0.5294 0.4670 0.3242
U ×1 at 0.4857 0.9676 0.1711
U ×1 at 0.4812 0.5236 0.6814
U ×1 at 0.5116 0.0284 0.8234
Cr ×1 at 0.3677 0.1398 0.4404
Cr ×1 at 0.6445 0.6454 0.0558
Cr ×1 at 0.6025 0.8615 0.5461
Cr ×1 at 0.3985 0.3655 0.9586
O ×1 at 0.1423 0.1282 0.4370
O ×1 at 0.8848 0.6271 0.0655
O ×1 at 0.8269 0.8872 0.5477
O ×1 at 0.1772 0.4331 0.9731
O ×1 at 0.3982 0.2025 0.2783
O ×1 at 0.5930 0.7024 0.2153
O ×1 at 0.5879 0.7960 0.7106
O ×1 at 0.4091 0.2973 0.7904
O ×1 at 0.7873 0.4235 0.3890
O ×1 at 0.2358 0.8617 0.1022
O ×1 at 0.2216 0.5730 0.6271
O ×1 at 0.7674 0.0954 0.8702
O ×1 at 0.2556 0.9680 0.7607
O ×1 at 0.7390 0.4749 0.7359
O ×1 at 0.7355 0.0361 0.2481
O ×1 at 0.2658 0.5261 0.2583
O ×1 at 0.4669 0.5822 0.9039
O ×1 at 0.5265 0.0649 0.5991
O ×1 at 0.4547 0.3444 0.5013
O ×1 at 0.4315 0.9293 0.3878
O ×1 at 0.4236 0.1440 0.0074
O ×1 at 0.5379 0.6519 0.4906
O ×1 at 0.5920 0.8618 0.0031
O ×1 at 0.5888 0.4226 0.1082
Volume 578.7 Å³ per formula unit, formation energy -2279 kcal/mol